# Relaxed crystal structures (computed, from a machine-learned potential, ±1.2 kcal/mol per atom)

### GdAl
Space group Pm-3m (No. 221), 2 atoms in the conventional cell
Cell: a = 3.609 Å
Gd ×1 at 0.0000 0.0000 0.0000; neighbours 8 Al at 3.13 Å, 6 Gd at 3.61 Å
Al ×1 at 0.5000 0.5000 0.5000; neighbours 8 Gd at 3.13 Å
Volume 47.0 Å³ per formula unit, formation energy -20 kcal/mol

### GdAl
Space group Cmcm (No. 63), 16 atoms in the conventional cell
Cell: a = 9.058 Å, b = 7.466 Å, c = 5.605 Å
Gd ×8 at 0.3154 0.6548 0.2500; neighbours 8 Al at 3.06–3.39 Å, 7 Gd at 3.34–3.92 Å
Al ×4 at 0.0000 0.5000 0.5000; neighbours 4 Al at 2.71–2.80 Å, 8 Gd at 3.38 Å
Al ×4 at 0.0000 0.8108 0.2500; neighbours 2 Al at 2.71 Å, 8 Gd at 3.06–3.27 Å
Volume 47.4 Å³ per formula unit, formation energy -21 kcal/mol

### Gd2Al3Ge4
Space group Cmce (No. 64), 36 atoms in the conventional cell
Cell: a = 5.973 Å, b = 14.800 Å, c = 7.802 Å
Gd ×8 at 0.0000 0.8859 0.4186; neighbours 8 Ge at 3.04–3.18 Å, 7 Al at 3.21–3.68 Å, 3 Gd at 3.61–3.98 Å
Al ×4 at 0.5000 0.5000 0.0000; neighbours 6 Ge at 2.55–2.79 Å, 6 Gd at 3.49–3.68 Å
Al ×8 at 0.7500 0.7154 0.2500; neighbours 5 Ge at 2.51–2.83 Å, 2 Al at 2.99 Å, 4 Gd at 3.21–3.34 Å
Ge ×8 at 0.7500 0.5459 0.2500; neighbours 3 Al at 2.51–2.55 Å, 4 Gd at 3.09–3.15 Å
Ge ×8 at 0.0000 0.8139 0.0536; neighbours 5 Al at 2.59–2.83 Å, 4 Gd at 3.04–3.18 Å
Volume 172.4 Å³ per formula unit, formation energy -106 kcal/mol

### GdAlGe
Space group I4_1md (No. 109), 12 atoms in the conventional cell
Cell: a = 4.147 Å, c = 14.558 Å
Gd ×4 at 0.5000 0.5000 0.8314; neighbours 6 Ge at 3.16–3.22 Å, 6 Al at 3.18 Å, 8 Gd at 4.15–4.19 Å
Al ×4 at 0.0000 0.0000 0.9154; neighbours 3 Ge at 2.40 Å, 6 Gd at 3.18 Å
Ge ×4 at 0.0000 0.0000 0.7503; neighbours 3 Al at 2.40 Å, 6 Gd at 3.16–3.22 Å
Volume 62.6 Å³ per formula unit, formation energy -49 kcal/mol


# Relaxed crystal structure (±0.7 kcal/mol per atom)

MgGd3AlS7
Space group P6_3 (No. 173), 24 atoms in the conventional cell
Cell: a = 9.696 Å, c = 6.102 Å
Gd ×6 at 0.8486 0.2281 0.7666; neighbours 8 S at 2.76–3.70 Å
Mg ×2 at 0.0000 0.0000 0.9508; neighbours 6 S at 2.52–2.59 Å
Al ×2 at 0.6667 0.3333 0.3439; neighbours 4 S at 2.22–2.24 Å
S ×6 at 0.8982 0.1415 0.1906; neighbours 2 Mg at 2.52–2.59 Å, 4 Gd at 2.81–3.70 Å
S ×6 at 0.5721 0.0925 0.4964; neighbours 1 Al at 2.24 Å, 3 Gd at 2.76–2.98 Å
S ×2 at 0.6667 0.3333 0.9802; neighbours 1 Al at 2.22 Å, 3 Gd at 2.77 Å
Volume 248.4 Å³ per formula unit, formation energy -569 kcal/mol